## Reactions of Gd2O3 with oxides of group 13 (calculated, from a machine-learned potential, ±1.9 kcal/mol)

element,reaction,energy per formula unit of product (kcal/mol)
B,B2O3 + Gd2O3 -> 2 GdBO3,-21
Al,Al2O3 + Gd2O3 -> 2 GdAlO3,-8
Ga,Ga2O3 + Gd2O3 -> 2 GdGaO3,-5
In,In2O3 + Gd2O3 -> 2 GdInO3,-2

* * *

## Reactions of Ac2O3 with oxides of group 13

element  reaction                  reaction energy per formula unit formed (kcal/mol)  change in volume (%)
B        B2O3 + Ac2O3 ⟶ 2 AcBO3    -25                                                 2.4
Al       Al2O3 + Ac2O3 ⟶ 2 AcAlO3  -18                                                 -14.3
Ga       Ga2O3 + Ac2O3 ⟶ 2 AcGaO3  -14                                                 -15.0

* * *

## Relaxed crystal structures (±5 kJ/mol per atom)

### Li5V3P8O29
Space group P1 (No. 1), 90 atoms in the conventional cell
Cell: a = 9.528 Å, b = 9.614 Å, c = 13.995 Å, α = 89.65 °, β = 88.17 °, γ = 60.41 °
Li: neighbours 4 to 5 O at 1.86–2.45 Å
V: neighbours 6 O at 1.73–2.07 Å
P: neighbours 4 O at 1.46–1.66 Å
O: neighbours 1 to 2 P at 1.46–1.66 Å, 0 to 2 Li at 1.86–2.45 Å, 0 to 1 V at 1.73–2.07 Å
Volume 557.0 Å³ per formula unit, formation energy -10773 kJ/mol

### BaCaCeFeO6
Space group F-43m (No. 216), 40 atoms in the conventional cell
Cell: a = 8.124 Å
Ba ×4 at 0.7500 0.7500 0.7500; neighbours 12 O at 2.88 Å
Ca ×4 at 0.7500 0.7500 0.2500; neighbours 12 O at 2.88 Å
Ce ×4 at 0.5000 0.5000 0.5000; neighbours 6 O at 2.18 Å
Fe ×4 at 0.0000 0.5000 0.5000; neighbours 6 O at 1.88 Å
O ×24 at 0.7681 0.5000 0.5000; neighbours 1 Fe at 1.88 Å, 1 Ce at 2.18 Å, 2 Ba at 2.88 Å, 2 Ca at 2.88 Å
Volume 134.0 Å³ per formula unit, formation energy -2638 kJ/mol
Same arrangement of atoms: BaCaBiSbO6, SrPrEuSbO6, NaLaGdSbO6, SrSmTiNbO6

### Pr2SiCN2O4
Space group P-1 (No. 2), 20 atoms in the conventional cell
Cell: a = 6.427 Å, b = 6.674 Å, c = 6.700 Å, α = 85.89 °, β = 72.93 °, γ = 73.98 °
Pr ×2 at 0.5446 0.6772 0.2153; neighbours 5 O at 2.44–2.61 Å, 4 N at 2.51–3.42 Å
Pr ×2 at 0.9358 0.7634 0.6687; neighbours 6 O at 2.28–2.71 Å, 2 N at 2.50–2.56 Å
Si ×2 at 0.0430 0.7033 0.1854; neighbours 4 O at 1.59–1.65 Å
C ×2 at 0.4351 0.8221 0.6944; neighbours 2 N at 1.22 Å
N ×2 at 0.5213 0.9354 0.7597; neighbours 1 C at 1.22 Å, 3 Pr at 2.50–3.42 Å
N ×2 at 0.3580 0.7007 0.6253; neighbours 1 C at 1.23 Å, 3 Pr at 2.56–2.65 Å
O ×2 at 0.8860 0.1315 0.6973; neighbours 1 Si at 1.63 Å, 3 Pr at 2.40–2.61 Å
O ×2 at 0.1374 0.3883 0.6279; neighbours 1 Si at 1.65 Å, 3 Pr at 2.47–2.51 Å
O ×2 at 0.9100 0.7753 0.0146; neighbours 1 Si at 1.59 Å, 2 Pr at 2.28–2.57 Å
O ×2 at 0.7235 0.4834 0.8872; neighbours 1 Si at 1.63 Å, 3 Pr at 2.44–2.71 Å
Volume 132.0 Å³ per formula unit, formation energy -2501 kJ/mol

### Mo3H2O10
Space group P2_1 (No. 4), 30 atoms in the conventional cell
Cell: a = 10.615 Å, b = 3.711 Å, c = 10.702 Å, β = 117.03 °
Mo ×2 at 0.5262 0.2446 0.8832; neighbours 6 O at 1.66–2.47 Å
Mo ×2 at 0.3573 0.2432 0.4654; neighbours 6 O at 1.68–2.31 Å
Mo ×2 at 0.0989 0.2412 0.6431; neighbours 6 O at 1.67–2.37 Å
H ×2 at 0.9964 0.4122 0.0262; neighbours 1 O at 0.98 Å
H ×2 at 0.0863 0.2097 0.1622; neighbours 1 O at 0.96 Å
O ×2 at 0.5092 0.2445 0.0813; neighbours 3 Mo at 1.96–2.21 Å
O ×2 at 0.5777 0.2432 0.4973; neighbours 3 Mo at 1.96–2.21 Å
O ×2 at 0.9231 0.2413 0.4237; neighbours 3 Mo at 1.96–2.24 Å
O ×2 at 0.7018 0.2464 0.9577; neighbours 1 Mo at 1.66 Å
O ×2 at 0.2862 0.2427 0.2895; neighbours 1 Mo at 1.68 Å
O ×2 at 0.9884 0.2402 0.7147; neighbours 1 Mo at 1.67 Å
O ×2 at 0.2662 0.2425 0.7834; neighbours 2 Mo at 1.73–2.47 Å
O ×2 at 0.4823 0.2439 0.7069; neighbours 2 Mo at 1.73–2.31 Å
O ×2 at 0.2138 0.2419 0.4983; neighbours 2 Mo at 1.71–2.37 Å
O ×2 at 0.9930 0.2126 0.0850; neighbours 2 H at 0.96–0.98 Å
Volume 187.8 Å³ per formula unit, formation energy -2522 kJ/mol

* * *

## Relaxed crystal structures (±0.03 eV/atom)

### Li3MoP2O8
Space group P2_1/c (No. 14), 28 atoms in the conventional cell
Cell: a = 4.894 Å, b = 8.927 Å, c = 7.756 Å, β = 125.20 °
Li ×2 at 0.0000 0.0000 0.5000; neighbours 4 O at 1.98–2.03 Å
Li ×4 at 0.6818 0.1379 0.6879; neighbours 5 O at 2.00–2.32 Å
Mo ×2 at 0.5000 0.0000 0.0000; neighbours 6 O at 2.09–2.14 Å
P ×4 at 0.8040 0.8168 0.7810; neighbours 4 O at 1.51–1.56 Å
O ×4 at 0.8351 0.6455 0.7580; neighbours 1 P at 1.56 Å, 2 Li at 2.03–2.15 Å, 1 Mo at 2.14 Å
O ×4 at 0.5114 0.8463 0.8004; neighbours 1 P at 1.55 Å, 1 Mo at 2.09 Å, 1 Li at 2.11 Å
O ×4 at 0.8647 0.1337 0.0141; neighbours 1 P at 1.54 Å, 1 Mo at 2.10 Å, 1 Li at 2.14 Å
O ×4 at 0.7462 0.5992 0.0942; neighbours 1 P at 1.51 Å, 3 Li at 1.98–2.32 Å
Volume 138.5 Å³ per formula unit, formation energy -2.452 eV/atom

### Ga4TiO8
Space group C2/m (No. 12), 26 atoms in the conventional cell
Cell: a = 12.156 Å, b = 3.017 Å, c = 9.463 Å, β = 124.36 °
Ti ×2 at 0.5000 0.5000 0.5000; neighbours 6 O at 1.91–1.98 Å
Ga ×4 at 0.0368 0.5000 0.2136; neighbours 4 O at 1.82–1.87 Å
Ga ×4 at 0.7599 0.0000 0.8643; neighbours 6 O at 1.92–2.05 Å
O ×4 at 0.8922 0.0000 0.8108; neighbours 3 Ga at 1.82–1.94 Å
O ×4 at 0.0584 0.5000 0.4221; neighbours 1 Ga at 1.84 Å, 2 Ti at 1.98 Å
O ×4 at 0.3349 0.5000 0.2794; neighbours 1 Ti at 1.91 Å, 2 Ga at 1.92 Å
O ×4 at 0.1451 0.5000 0.9593; neighbours 4 Ga at 1.87–2.05 Å
Volume 143.3 Å³ per formula unit, formation energy -2.499 eV/atom

* * *

Na3Ni2O4
Space group C2/c (No. 15), 36 atoms in the conventional cell
Cell: a = 5.596 Å, b = 7.859 Å, c = 10.333 Å, β = 90.72 °
Na ×8; neighbours 6 O at 2.42–2.55 Å
Na ×4; neighbours 4 O at 2.26–2.28 Å
Ni ×4; neighbours 4 O at 1.79–1.85 Å
Ni ×4; neighbours 4 O at 1.85–1.87 Å
O ×8; neighbours 2 Ni at 1.85 Å, 4 Na at 2.26–2.54 Å
O ×8; neighbours 2 Ni at 1.79–1.85 Å, 4 Na at 2.28–2.55 Å
Volume 113.6 Å³ per formula unit, formation energy -1.414 eV/atom

LiBi3Cl2O4
Space group Cmcm (No. 63), 40 atoms in the conventional cell
Cell: a = 5.407 Å, b = 12.008 Å, c = 10.776 Å
Li ×4; neighbours 4 O at 2.02 Å
Bi ×8; neighbours 4 O at 2.20–2.23 Å, 4 Cl at 3.23–3.33 Å
Bi ×4; neighbours 4 O at 2.24 Å, 4 Cl at 3.18 Å
Cl ×4; neighbours 6 Bi at 3.18–3.33 Å
Cl ×4; neighbours 6 Bi at 3.20–3.28 Å
O ×16; neighbours 1 Li at 2.02 Å, 3 Bi at 2.20–2.24 Å
Volume 174.9 Å³ per formula unit, formation energy -1.459 eV/atom

Rb5FeO4
Space group Pbca (No. 61), 80 atoms in the conventional cell
Cell: a = 6.913 Å, b = 21.246 Å, c = 11.721 Å
Rb ×8; neighbours 4 O at 2.72–2.89 Å
Rb ×8; neighbours 5 O at 2.74–3.75 Å
Rb ×8; neighbours 6 O at 2.79–3.45 Å
Rb ×8; neighbours 4 O at 2.73–2.86 Å
Rb ×8; neighbours 6 O at 2.81–3.21 Å
Fe ×8; neighbours 4 O at 1.90–1.92 Å
O ×8; neighbours 1 Fe at 1.91 Å, 7 Rb at 2.79–3.45 Å
O ×8; neighbours 1 Fe at 1.92 Å, 6 Rb at 2.74–3.75 Å
O ×8; neighbours 1 Fe at 1.90 Å, 7 Rb at 2.72–3.41 Å
O ×8; neighbours 1 Fe at 1.91 Å, 5 Rb at 2.73–2.93 Å
Volume 215.2 Å³ per formula unit, formation energy -1.491 eV/atom

* * *

## Relaxed crystal structures (±5 kJ/mol per atom)

BaH2O4
Space group P2_1/c (No. 14), 28 atoms in the conventional cell
Cell: a = 4.112 Å, b = 9.425 Å, c = 8.279 Å, β = 98.82 °
Ba ×4 at 0.3526 0.3050 0.3778
H ×4 at 0.0726 0.6149 0.3402
H ×4 at 0.2451 0.9404 0.3697
O ×4 at 0.8242 0.5011 0.3571
O ×4 at 0.2152 0.7024 0.3279
O ×4 at 0.0662 0.8063 0.4298
O ×4 at 0.3695 0.0100 0.3093
Volume 79.3 Å³ per formula unit, formation energy -904 kJ/mol

PdPbO2
Space group Imma (No. 74), 16 atoms in the conventional cell
Cell: a = 5.428 Å, b = 9.486 Å, c = 4.589 Å
Pd ×4 at 0.5000 0.5000 0.0000
Pb ×4 at 0.5000 0.2500 0.5261
O ×8 at 0.2500 0.3977 0.2500
Volume 59.1 Å³ per formula unit, formation energy -339 kJ/mol

Pb5As3ClO9
Space group P6_3/m (No. 176), 36 atoms in the conventional cell
Cell: a = 10.281 Å, c = 6.997 Å
As ×6 at 0.4016 0.9865 0.7500
Pb ×4 at 0.6667 0.3333 0.4897
Pb ×6 at 0.0400 0.7746 0.7500
Cl ×2 at 0.0000 0.0000 0.5000
O ×6 at 0.4640 0.8495 0.7500
O ×12 at 0.2767 0.9065 0.5593
Volume 320.3 Å³ per formula unit, formation energy -2294 kJ/mol